## Mixtures of solids and their lowest-energy products at 0 K (computed, from a machine-learned potential)

TiO2 + RuO2: no products of lower energy found
CoF2 + RhF3: no products of lower energy found
CdCl2 + V ⟶ Cd + VCl2   -0.73 ± 0.08 eV

---

IrBr3 + AsBr3: no products of lower energy found
RuCl3 + PtCl2: no products of lower energy found
CeCl3 + U: no products of lower energy found
YN + Li: no products of lower energy found

---

ZrF4 + FeF3: no products of lower energy found

K2O + PdO -> K2PdO2
Formation energies (kJ/mol): K2O -350; PdO -113; K2PdO2 -585.
ΔE = 1×(-585) − 1×(-350) − 1×(-113) = -122 ± 8 kJ/mol

HgSe + Pb -> Hg + PbSe
Formation energies (kJ/mol): HgSe -53; Pb 0; Hg 0; PbSe -98.
ΔE = 1×(0) + 1×(-98) − 1×(-53) − 1×(0) = -45 ± 11 kJ/mol

EuCl2 + NiCl2: no products of lower energy found